Relaxed crystal structures (calculated, from a machine-learned potential, ±0.05 eV/atom)

Zn4TeO3
Space group Amm2 (No. 38), 16 atoms in the conventional cell
Cell: a = 3.448 Å, b = 7.147 Å, c = 9.925 Å
Zn ×2 at 0.0000 0.0000 0.9959; neighbours 4 O at 2.12–2.20 Å
Zn ×4 at 0.5000 0.2095 0.7313; neighbours 3 O at 2.04 Å, 1 Te at 2.48 Å
Zn ×2 at 0.0000 0.0000 0.5492; neighbours 2 O at 1.95 Å, 2 Te at 2.49 Å
Te ×2 at 0.5000 0.0000 0.3681; neighbours 4 Zn at 2.48 Å
O ×4 at 0.0000 0.7488 0.6259; neighbours 4 Zn at 1.95–2.20 Å
O ×2 at 0.5000 0.0000 0.8722; neighbours 4 Zn at 2.05–2.12 Å
Volume 122.3 Å³ per formula unit, formation energy -1.161 eV/atom

K2CoH4I4O14
Space group P1 (No. 1), 100 atoms in the conventional cell
Cell: a = 7.674 Å, b = 10.970 Å, c = 16.469 Å, α = 90.35 °, β = 90.23 °, γ = 90.04 °
K: neighbours 8 O at 2.68–3.17 Å
Co: neighbours 6 O at 2.03–2.18 Å
H: neighbours 1 O at 0.98 Å
I: neighbours 3 O at 1.80–1.83 Å
O: neighbours 0 to 2 H at 0.98 Å, 0 to 1 Co at 2.03–2.18 Å, 0 to 1 I at 1.80–1.83 Å, 0 to 2 K at 2.68–3.17 Å
Volume 346.6 Å³ per formula unit, formation energy -0.914 eV/atom

CuZn3
Space group P6_3/mmc (No. 194), 8 atoms in the conventional cell
Cell: a = 5.406 Å, c = 4.265 Å
Zn ×6 at 0.1695 0.3391 0.2500; neighbours 4 Cu at 2.63–2.70 Å, 8 Zn at 2.66–2.75 Å
Cu ×2 at 0.3333 0.6667 0.7500; neighbours 12 Zn at 2.63–2.70 Å
Volume 54.0 Å³ per formula unit, formation energy -0.091 eV/atom
Same arrangement of atoms: Sr3Tm, Re3Ru, Co3Sn, K3Na

CrFe2Ga
Space group Fm-3m (No. 225), 16 atoms in the conventional cell
Cell: a = 5.711 Å
Cr ×4 at 0.5000 0.0000 0.5000; neighbours 8 Fe at 2.47 Å, 6 Ga at 2.86 Å
Ga ×4 at 0.0000 0.5000 0.0000; neighbours 8 Fe at 2.47 Å, 6 Cr at 2.86 Å
Fe ×8 at 0.2500 0.2500 0.7500; neighbours 4 Cr at 2.47 Å, 4 Ga at 2.47 Å, 6 Fe at 2.86 Å
Volume 46.6 Å³ per formula unit, formation energy 0.002 eV/atom
Same arrangement of atoms: Rh2AuSn, LiSc2Ru, MgZrPt2, Hf2MoRh

* * *

Relaxed crystal structures (±0.05 eV per atom)

### Ni15O16
Space group C2/m (No. 12), 62 atoms in the conventional cell
Cell: a = 10.209 Å, b = 5.839 Å, c = 10.186 Å, β = 110.18 °
Ni ×4 at 0.7500 0.2500 0.0000; neighbours 6 O at 2.07–2.09 Å
Ni ×2 at 0.0000 0.5000 0.5000; neighbours 6 O at 2.08 Å
Ni ×8 at 0.5005 0.2535 0.7441; neighbours 6 O at 2.03–2.15 Å
Ni ×4 at 0.7461 0.5000 0.2481; neighbours 6 O at 1.86–2.20 Å
Ni ×2 at 0.5000 0.5000 0.0000; neighbours 6 O at 2.06–2.10 Å
Ni ×4 at 0.7500 0.7500 0.5000; neighbours 6 O at 2.06–2.10 Å
Ni ×4 at 0.7540 0.0000 0.2558; neighbours 6 O at 2.04–2.11 Å
Ni ×2 at 0.5000 0.0000 0.0000; neighbours 6 O at 2.00–2.14 Å
O ×4 at 0.6196 0.0000 0.8803; neighbours 6 Ni at 2.00–2.20 Å
O ×8 at 0.8614 0.2771 0.3613; neighbours 5 Ni at 1.86–2.10 Å
O ×4 at 0.3752 0.0000 0.6247; neighbours 6 Ni at 2.06–2.09 Å
O ×8 at 0.6299 0.2598 0.1295; neighbours 6 Ni at 1.96–2.15 Å
O ×4 at 0.6252 0.5000 0.8745; neighbours 6 Ni at 2.07–2.10 Å
O ×4 at 0.6290 0.5000 0.3705; neighbours 5 Ni at 2.00–2.07 Å
Volume 285.0 Å³ per formula unit, formation energy -36.55 eV per formula unit

### Rb2PtH6
Space group Fm-3m (No. 225), 36 atoms in the conventional cell
Cell: a = 8.382 Å
Rb ×8 at 0.2500 0.2500 0.7500; neighbours 12 H at 3.00 Å
H ×24 at 0.0000 0.0000 0.8047; neighbours 1 Pt at 1.64 Å, 4 Rb at 3.00 Å
Pt ×4 at 0.5000 0.0000 0.5000; neighbours 6 H at 1.64 Å
Volume 147.2 Å³ per formula unit, formation energy -3.54 eV per formula unit
Same arrangement of atoms: Tl2SiF6, Cs2PdF6, Cs2CoF6, Rb2GeF6